Relaxed crystal structures (computed, from a machine-learned potential, ±3 kJ/mol per atom)

### Li4Co3Cu3Te2O16
Space group P1 (No. 1), 28 atoms in the conventional cell
Cell: a = 5.679 Å, b = 5.783 Å, c = 9.455 Å, α = 86.37 °, β = 89.72 °, γ = 61.14 °
Li ×1 at 0.6711 0.6686 0.0906
Li ×1 at 0.9944 0.0219 0.0131
Li ×1 at 0.9979 0.0033 0.5141
Li ×1 at 0.3385 0.3037 0.5853
Co ×1 at 0.8307 0.3420 0.7834
Co ×1 at 0.1672 0.1761 0.2856
Co ×1 at 0.6569 0.1746 0.2867
Cu ×1 at 0.3373 0.8294 0.7888
Cu ×1 at 0.8273 0.8363 0.7885
Cu ×1 at 0.1645 0.6693 0.2891
Te ×1 at 0.6656 0.6547 0.5132
Te ×1 at 0.3354 0.3472 0.0177
O ×1 at 0.3294 0.8367 0.4110
O ×1 at 0.5081 0.9378 0.6482
O ×1 at 0.6669 0.6495 0.8788
O ×1 at 0.0005 0.0158 0.7040
O ×1 at 0.9911 0.0150 0.2001
O ×1 at 0.8138 0.8495 0.4179
O ×1 at 0.5479 0.4624 0.6439
O ×1 at 0.9732 0.4880 0.6445
O ×1 at 0.1700 0.6880 0.9178
O ×1 at 0.8313 0.3378 0.3965
O ×1 at 0.0392 0.4738 0.1508
O ×1 at 0.5131 0.4615 0.1485
O ×1 at 0.3363 0.3273 0.3826
O ×1 at 0.1598 0.2018 0.9126
O ×1 at 0.4784 0.0419 0.1674
O ×1 at 0.6542 0.1861 0.9114
Volume 271.3 Å³ per formula unit, formation energy -3733 kJ/mol

### Li4Co3Cu3W2O16
Space group P1 (No. 1), 28 atoms in the conventional cell
Cell: a = 5.677 Å, b = 5.777 Å, c = 9.464 Å, α = 93.95 °, β = 90.28 °, γ = 118.57 °
Li ×1 at 0.6758 0.3358 0.0963
Li ×1 at 0.9952 0.9819 0.0124
Li ×1 at 0.0037 0.0013 0.5122
Li ×1 at 0.3389 0.6998 0.5885
Co ×1 at 0.8330 0.6621 0.7832
Co ×1 at 0.1652 0.8238 0.2845
Co ×1 at 0.6580 0.8268 0.2870
Cu ×1 at 0.3403 0.1716 0.7873
Cu ×1 at 0.8310 0.1673 0.7847
Cu ×1 at 0.1653 0.3327 0.2865
W ×1 at 0.6726 0.3621 0.5056
W ×1 at 0.3402 0.6563 0.0132
O ×1 at 0.3345 0.1670 0.4123
O ×1 at 0.5081 0.0638 0.6520
O ×1 at 0.6698 0.3518 0.8779
O ×1 at 0.0029 0.9850 0.7014
O ×1 at 0.9875 0.9855 0.1986
O ×1 at 0.7990 0.1460 0.4244
O ×1 at 0.5505 0.5365 0.6435
O ×1 at 0.9693 0.5121 0.6449
O ×1 at 0.1758 0.3134 0.9204
O ×1 at 0.8325 0.6608 0.3935
O ×1 at 0.0416 0.5202 0.1547
O ×1 at 0.5143 0.5418 0.1484
O ×1 at 0.3384 0.6744 0.3833
O ×1 at 0.1450 0.7804 0.9165
O ×1 at 0.4740 0.9545 0.1691
O ×1 at 0.6454 0.8008 0.9111
Volume 271.7 Å³ per formula unit, formation energy -4435 kJ/mol